## Crystal structures of CeCu4Ga (computed, ±7 meV/atom)

a) P-6m2, 96.1 Å³ per formula unit, energy above the lowest 53 meV/atom; a = 5.230 Å, c = 4.059 Å
   Ce (0.000, 0.000, 0.000): 15 Cu at 3.02–3.31 Å, 3 Ga at 3.02 Å, 2 Ce at 4.06 Å
   Ga (0.333, 0.667, 0.000): 9 Cu at 2.54–3.02 Å, 3 Ce at 3.02 Å
   Cu (0.667, 0.333, 0.000): 6 Cu at 2.52 Å, 3 Ga at 3.02 Å, 3 Ce at 3.02 Å
   Cu (0.996, 0.498, 0.500): 6 Cu at 2.52–2.64 Å, 2 Ga at 2.54 Å, 4 Ce at 3.31 Å
b) Cmmm, 94.1 Å³ per formula unit, energy above the lowest 0 meV/atom; a = 5.121 Å, b = 8.813 Å, c = 4.169 Å
   Ce (0.000, 0.000, 0.500): 14 Cu at 2.91–3.29 Å, 4 Ga at 3.30 Å, 6 Ce at 4.17–5.10 Å
   Ga (0.000, 0.500, 0.000): 8 Cu at 2.55–2.56 Å, 4 Ce at 3.30 Å
   Cu (0.000, 0.331, 0.500): 7 Cu at 2.55–2.98 Å, 2 Ga at 2.56 Å, 3 Ce at 2.91–2.96 Å
   Cu (0.750, 0.250, 0.000): 6 Cu at 2.55 Å, 2 Ga at 2.55 Å, 4 Ce at 3.29 Å


## Crystal structures of CeCuAl3 (±3 kJ/mol)

1) I-4m2, 96.5 Å³ per formula unit, energy above the lowest 37.3 kJ/mol
   Ce: 12 Al at 3.24–3.44 Å, 4 Cu at 3.44 Å, 4 Ce at 4.21 Å
   Al: 3 Al at 2.55 Å, 2 Cu at 2.55 Å, 4 Ce at 3.24 Å
   Al: 4 Al at 2.55 Å, 4 Cu at 2.98 Å, 4 Ce at 3.44 Å
   Cu: 8 Al at 2.55–2.98 Å, 4 Ce at 3.44 Å

2) I4mm, 94.7 Å³ per formula unit, energy above the lowest 0.0 kJ/mol
   Ce: 12 Al at 3.15–3.39 Å, 5 Cu at 3.30–3.89 Å, 4 Ce at 4.23 Å
   Al: 1 Cu at 2.39 Å, 4 Al at 2.69 Å, 4 Ce at 3.15 Å
   Al: 2 Cu at 2.45 Å, 6 Al at 2.69–2.99 Å, 4 Ce at 3.39 Å
   Cu: 5 Al at 2.39–2.45 Å, 5 Ce at 3.30–3.89 Å


## Crystal structures of CeCuCd (±0.5 kcal/mol)

A) P-62m, 67.1 Å³ per formula unit, energy above the lowest 0.0 kcal/mol
   Ce: 5 Cu at 3.05–3.14 Å, 6 Cd at 3.29–3.41 Å, 6 Ce at 3.93–4.08 Å
   Cd: 4 Cu at 2.74–2.92 Å, 2 Cd at 3.17 Å, 6 Ce at 3.29–3.41 Å
   Cu: 3 Cd at 2.92 Å, 6 Ce at 3.05 Å
   Cu: 6 Cd at 2.74 Å, 3 Ce at 3.14 Å
B) P-6m2, 66.9 Å³ per formula unit, energy above the lowest 4.1 kcal/mol
   Ce: 6 Cu at 3.23 Å, 6 Cd at 3.23 Å, 8 Ce at 3.42–4.75 Å
   Cd: 3 Cu at 2.74 Å, 6 Ce at 3.23 Å, 2 Cd at 3.42 Å
   Cu: 3 Cd at 2.74 Å, 6 Ce at 3.23 Å